## Relaxed crystal structures (calculated, machine-learned potential, ±0.07 eV/atom)

### MgFe2H2O4
Space group Cm (No. 8), 18 atoms in the conventional cell
Cell: a = 19.391 Å, b = 3.242 Å, c = 3.292 Å, β = 96.99 °
Mg ×2 at 0.1150 0.0000 0.1522
Fe ×2 at 0.3558 0.0000 0.3497
Fe ×2 at 0.2325 0.5000 0.7331
H ×2 at 0.0146 0.0000 0.5564
H ×2 at 0.4351 0.5000 0.0497
O ×2 at 0.1765 0.5000 0.1957
O ×2 at 0.2972 0.0000 0.7830
O ×2 at 0.4178 0.5000 0.3128
O ×2 at 0.0645 0.0000 0.6175
Volume 102.7 Å³ per formula unit, formation energy -1.577 eV/atom

### Li2NiV5O12
Space group P1 (No. 1), 20 atoms in the conventional cell
Cell: a = 5.544 Å, b = 6.753 Å, c = 6.774 Å, α = 77.09 °, β = 72.36 °, γ = 73.03 °
Li ×1 at 0.0546 0.7006 0.2497
Li ×1 at 0.4959 0.2873 0.7241
V ×1 at 0.4970 0.9233 0.0729
V ×1 at 0.4451 0.8429 0.6110
V ×1 at 0.9813 0.6237 0.8129
V ×1 at 0.5587 0.3822 0.1655
V ×1 at 0.0120 0.1850 0.3845
Ni ×1 at 0.9969 0.0867 0.9136
O ×1 at 0.3980 0.0111 0.8016
O ×1 at 0.5430 0.9112 0.3511
O ×1 at 0.8953 0.7990 0.9890
O ×1 at 0.3116 0.5963 0.6891
O ×1 at 0.4299 0.6605 0.0990
O ×1 at 0.7961 0.6885 0.6375
O ×1 at 0.6848 0.3047 0.4178
O ×1 at 0.9430 0.3898 0.9610
O ×1 at 0.1893 0.3668 0.3206
O ×1 at 0.6050 0.1916 0.9881
O ×1 at 0.0618 0.0273 0.6146
O ×1 at 0.1005 0.0215 0.1966
Volume 228.6 Å³ per formula unit, formation energy -2.315 eV/atom

### URuSn
Space group P-62m (No. 189), 9 atoms in the conventional cell
Cell: a = 7.319 Å, c = 3.942 Å
U ×3 at 0.0000 0.4136 0.5000
Sn ×3 at 0.0000 0.7468 0.0000
Ru ×2 at 0.3333 0.6667 0.0000
Ru ×1 at 0.0000 0.0000 0.5000
Volume 61.0 Å³ per formula unit, formation energy -0.455 eV/atom

### Li5V3P8O29
Space group P1 (No. 1), 90 atoms in the conventional cell
Cell: a = 9.546 Å, b = 9.556 Å, c = 13.901 Å, α = 89.12 °, β = 89.77 °, γ = 60.30 °
Li: neighbours 4 to 6 O at 1.81–2.45 Å
V: neighbours 6 O at 1.75–2.01 Å
P: neighbours 4 O at 1.46–1.62 Å
O: neighbours 1 to 2 P at 1.46–1.62 Å, 0 to 2 Li at 1.81–2.45 Å, 0 to 1 V at 1.75–2.01 Å
Volume 550.7 Å³ per formula unit, formation energy -2.475 eV/atom